# Polymorphs of Li2Co3O6 (calculated, from a machine-learned potential, ±7 kJ/mol)

A) C2/m, 94.9 Å³ per formula unit, energy above the lowest 0.0 kJ/mol; a = 4.835 Å, b = 8.363 Å, c = 4.967 Å, β = 109.0 °
   Li: 6 O at 2.08–2.10 Å
   Co: 6 O at 1.87–1.90 Å
   O: 3 Co at 1.87–1.90 Å, 2 Li at 2.08–2.10 Å
B) P-1, 95.8 Å³ per formula unit, energy above the lowest 11.9 kJ/mol; a = 4.816 Å, b = 4.817 Å, c = 9.664 Å, α = 80.5 °, β = 85.2 °, γ = 60.0 °
   Li: 6 O at 2.05–2.17 Å
   Co: 6 O at 1.87–1.90 Å
   O: 3 Co at 1.87–1.90 Å, 2 Li at 2.05–2.17 Å
C) Cmce, 98.5 Å³ per formula unit, energy above the lowest 48.4 kJ/mol; a = 8.345 Å, b = 4.860 Å, c = 9.718 Å
   Li: 4 O at 1.97–2.02 Å
   Co: 6 O at 1.86–1.91 Å
   O: 3 Co at 1.86–1.91 Å, 0 to 2 Li at 1.97–2.02 Å
D) Cc, 95.8 Å³ per formula unit, energy above the lowest 13.7 kJ/mol; a = 8.344 Å, b = 4.816 Å, c = 9.947 Å, β = 106.5 °
   Li: 6 O at 2.04–2.17 Å
   Co: 6 O at 1.87–1.90 Å
   O: 3 Co at 1.87–1.90 Å, 2 Li at 2.04–2.17 Å

# Polymorphs of Li2Co3SnO8 (±7 meV/atom)

A) R3m, 133.6 Å³ per formula unit, relative energy 86 meV/atom
   Li: 4 O at 1.92–2.01 Å
   Li: 6 O at 1.98–2.02 Å
   Co: 6 O at 1.83–1.99 Å
   Sn: 4 O at 1.93–2.01 Å
   O: 3 Co at 1.89 Å, 1 Li at 2.01 Å
   O: 2 Co at 1.83 Å, 2 Li at 1.92–2.02 Å
   O: 1 Sn at 1.93 Å, 2 Co at 1.94 Å, 1 Li at 1.98 Å
   O: 3 Co at 1.99 Å, 1 Sn at 2.01 Å
B) P4_332, 135.3 Å³ per formula unit, relative energy 4 meV/atom
   Li: 4 O at 1.91–1.96 Å
   Co: 6 O at 1.88–1.92 Å
   Sn: 6 O at 2.06 Å
   O: 2 Co at 1.91 Å, 1 Li at 1.96 Å, 1 Sn at 2.06 Å
   O: 3 Co at 1.88 Å, 1 Li at 1.91 Å
C) R-3m, 136.5 Å³ per formula unit, relative energy 17 meV/atom
   Li: 4 O at 1.88–2.17 Å
   Co: 6 O at 1.91 Å
   Sn: 6 O at 2.05 Å
   O: 1 Li at 1.88 Å, 2 Co at 1.91 Å, 1 Sn at 2.05 Å
   O: 3 Co at 1.91 Å, 1 Li at 2.17 Å
D) P6_3mc, 130.6 Å³ per formula unit, relative energy 0 meV/atom
   Li: 4 O at 1.88–2.03 Å
   Li: 4 O at 1.76–1.85 Å
   Co: 6 O at 1.88–1.92 Å
   Sn: 6 O at 2.02–2.11 Å
   O: 1 Li at 1.85 Å, 2 Co at 1.92 Å, 1 Sn at 2.02 Å
   O: 1 Li at 1.88 Å, 2 Co at 1.90 Å, 1 Sn at 2.11 Å
   O: 3 Co at 1.88 Å, 1 Li at 2.03 Å
   O: 1 Li at 1.76 Å, 3 Co at 1.88 Å
E) P4_132, 135.3 Å³ per formula unit, relative energy 4 meV/atom
   Li: 4 O at 1.91–1.96 Å
   Co: 6 O at 1.88–1.92 Å
   Sn: 6 O at 2.06 Å
   O: 2 Co at 1.91 Å, 1 Li at 1.96 Å, 1 Sn at 2.06 Å
   O: 3 Co at 1.88 Å, 1 Li at 1.91 Å

# Polymorphs of Li2Co4OF8 (±10 kJ/mol)

A) P1, 164.3 Å³ per formula unit, relative energy 51.6 kJ/mol; a = 5.228 Å, b = 8.913 Å, c = 14.104 Å, α = 90.2 °, β = 90.3 °, γ = 90.1 °
   Li: 3 to 6 F at 1.80–2.32 Å, 0 to 1 O at 1.89–2.25 Å
   Co: 0 to 2 O at 1.82–2.18 Å, 3 to 6 F at 1.94–2.30 Å
   O: 2 to 4 Co at 1.82–2.18 Å, 1 to 2 Li at 1.89–2.25 Å
   F: 2 to 4 Co at 1.94–2.30 Å, 0 to 2 Li at 1.80–2.32 Å

B) Cc, 159.6 Å³ per formula unit, relative energy 0.0 kJ/mol; a = 9.031 Å, b = 5.087 Å, c = 13.895 Å, β = 90.8 °
   Li: 5 to 6 F at 1.92–2.34 Å, 0 to 1 O at 1.92 Å
   Co: 0 to 1 O at 1.89–1.95 Å, 5 to 6 F at 1.98–2.27 Å
   O: 3 Co at 1.89–1.95 Å, 1 Li at 1.92 Å
   F: 2 to 3 Co at 1.98–2.27 Å, 1 to 2 Li at 1.92–2.34 Å

C) P-1, 167.2 Å³ per formula unit, relative energy 11.5 kJ/mol; a = 6.621 Å, b = 7.429 Å, c = 7.791 Å, α = 90.7 °, β = 113.2 °, γ = 106.5 °
   Li: 4 F at 1.86–2.01 Å
   Co: 1 O at 1.93–1.98 Å, 4 to 5 F at 1.98–2.22 Å
   O: 4 Co at 1.93–1.98 Å
   F: 0 to 2 Li at 1.86–2.01 Å, 2 to 3 Co at 1.98–2.22 Å